Relaxed crystal structures (computed, ±5 kJ/mol per atom)

Na2Sc2Nb6Si7S5O48
Space group P1 (No. 1), 210 atoms in the conventional cell
Cell: a = 8.763 Å, b = 15.106 Å, c = 22.510 Å, α = 89.99 °, β = 89.93 °, γ = 89.94 °
Na: neighbours 5 to 6 O at 2.26–2.93 Å
Sc: neighbours 6 O at 1.92–2.29 Å
Nb: neighbours 6 O at 1.81–2.23 Å
Si: neighbours 4 O at 1.56–1.68 Å
S: neighbours 4 O at 1.44–1.51 Å
O: neighbours 0 to 1 Si at 1.56–1.68 Å, 0 to 1 Sc at 1.92–2.29 Å, 0 to 1 Na at 2.26–2.93 Å, 0 to 1 Nb at 1.81–2.23 Å, 0 to 1 S at 1.44–1.51 Å
Volume 993.2 Å³ per formula unit, formation energy -17537 kJ/mol

Sr3NiInO6
Space group C2/c (No. 15), 44 atoms in the conventional cell
Cell: a = 9.016 Å, b = 9.557 Å, c = 6.809 Å, β = 92.49 °
Sr ×8 at 0.6865 0.9335 0.3790; neighbours 8 O at 2.47–2.68 Å
Sr ×4 at 0.0000 0.8807 0.7500; neighbours 8 O at 2.56–2.68 Å
In ×4 at 0.5000 0.7555 0.7500; neighbours 6 O at 2.14–2.25 Å
Ni ×4 at 0.7500 0.7500 0.0000; neighbours 6 O at 1.91–2.13 Å
O ×8 at 0.7222 0.8213 0.7043; neighbours 1 Ni at 2.13 Å, 1 In at 2.14 Å, 4 Sr at 2.47–2.65 Å
O ×8 at 0.6257 0.5928 0.9137; neighbours 1 Ni at 1.95 Å, 1 In at 2.20 Å, 4 Sr at 2.56–2.68 Å
O ×8 at 0.5690 0.8474 0.0448; neighbours 1 Ni at 1.91 Å, 1 In at 2.25 Å, 4 Sr at 2.52–2.68 Å
Volume 146.5 Å³ per formula unit, formation energy -2586 kJ/mol

V6H4O13
Space group P1 (No. 1), 23 atoms in the conventional cell
Cell: a = 3.723 Å, b = 6.356 Å, c = 10.487 Å, α = 99.75 °, β = 90.16 °, γ = 106.98 °
V ×1 at 0.3997 0.7212 0.9994; neighbours 6 O at 1.65–2.22 Å
V ×1 at 0.7248 0.3189 0.0043; neighbours 6 O at 1.76–2.07 Å
V ×1 at 0.4456 0.8323 0.3807; neighbours 6 O at 1.72–2.10 Å
V ×1 at 0.6134 0.1685 0.6213; neighbours 6 O at 1.72–2.15 Å
V ×1 at 0.7397 0.4363 0.3816; neighbours 6 O at 1.93–2.08 Å
V ×1 at 0.3054 0.5634 0.6188; neighbours 6 O at 1.92–2.09 Å
H ×1 at 0.0951 0.7442 0.1924; neighbours 1 O at 0.97 Å
H ×1 at 0.3442 0.2350 0.8103; neighbours 1 O at 0.97 Å
H ×1 at 0.6013 0.1584 0.1933; neighbours 1 O at 0.97 Å
H ×1 at 0.4531 0.8467 0.7991; neighbours 1 O at 0.97 Å
O ×1 at 0.2096 0.3534 0.9926; neighbours 3 V at 1.76–2.22 Å
O ×1 at 0.8540 0.6381 0.0064; neighbours 3 V at 1.92–1.95 Å
O ×1 at 0.9003 0.7599 0.3707; neighbours 3 V at 1.88–1.99 Å
O ×1 at 0.1419 0.2402 0.6323; neighbours 3 V at 1.88–1.99 Å
O ×1 at 0.2757 0.5067 0.4163; neighbours 4 V at 1.93–2.09 Å
O ×1 at 0.7687 0.4899 0.5827; neighbours 4 V at 1.94–2.08 Å
O ×1 at 0.5446 0.9942 0.0025; neighbours 2 V at 1.65–1.97 Å
O ×1 at 0.3649 0.7657 0.1946; neighbours 1 H at 0.97 Å, 2 V at 1.93–2.03 Å
O ×1 at 0.5974 0.2209 0.8074; neighbours 1 H at 0.97 Å, 2 V at 1.93–2.07 Å
O ×1 at 0.6853 0.3188 0.1955; neighbours 1 H at 0.97 Å, 2 V at 1.95–2.01 Å
O ×1 at 0.3762 0.6874 0.8005; neighbours 1 H at 0.97 Å, 2 V at 1.92–2.06 Å
O ×1 at 0.5837 0.1196 0.4135; neighbours 3 V at 1.72–2.15 Å
O ×1 at 0.4678 0.8805 0.5837; neighbours 3 V at 1.72–2.10 Å
Volume 233.6 Å³ per formula unit, formation energy -4625 kJ/mol

Relaxed crystal structure (±0.04 eV per atom)

ThP2S6
Space group P4_2/m (No. 84), 18 atoms in the conventional cell
Cell: a = 6.854 Å, c = 9.847 Å
Th ×2 at 0.0000 0.0000 0.7500; neighbours 8 S at 2.81–3.00 Å
P ×4 at 0.6489 0.0638 0.0000; neighbours 3 S at 2.01–2.05 Å, 1 P at 2.22 Å
S ×8 at 0.2211 0.3262 0.6709; neighbours 1 P at 2.01 Å, 1 Th at 2.81 Å
S ×4 at 0.1750 0.1776 0.0000; neighbours 1 P at 2.05 Å, 2 Th at 3.00 Å
Volume 231.3 Å³ per formula unit, formation energy -8.82 eV per formula unit
Same arrangement of atoms: ZrP2S6, UP2S6